## Crystal structure (calculated, ±1.2 kcal/mol per atom)

### MoNiP2
Space group P6_3/mmc (No. 194), 8 atoms in the conventional cell
Cell: a = 3.328 Å, c = 11.121 Å
Ni ×2 at 0.0000 0.0000 0.0000; neighbours 6 P at 2.29 Å, 2 Mo at 2.78 Å
Mo ×2 at 0.0000 0.0000 0.7500; neighbours 6 P at 2.46 Å, 2 Ni at 2.78 Å, 6 Mo at 3.33 Å
P ×4 at 0.3333 0.6667 0.3876; neighbours 3 Ni at 2.29 Å, 3 Mo at 2.46 Å
Volume 53.3 Å³ per formula unit, formation energy -56 kcal/mol
Same arrangement of atoms: WNiP2